Lowest-energy products of mixtures of solids, 0 K (computed, machine-learned potential)

TiI4 + 2 Mg → Ti + 2 MgI2   −347 ± 13 kJ/mol
SrSe + USe3: no products of lower energy found
2 Sm2O3 + 3 WO2 → W + 2 Sm2WO6   −225 ± 40 kJ/mol
SnBr2 + TaBr5: no products of lower energy found
DyI3 + PrI3: no products of lower energy found
Tl2Te3 + 6 Cs → 2 Tl + 3 Cs2Te   −982 ± 40 kJ/mol
PbF2 + Tl: no products of lower energy found
RbCl + Ru: no products of lower energy found
PtO2 + Re → Pt + ReO2   −281 ± 8 kJ/mol
MgCl2 + ErCl3: no products of lower energy found

---

2 TlI3 + Tc → TcI4 + 2 TlI
Formation energies (eV): TlI3 -1.34; Tc 0.00; TcI4 -0.60; TlI -1.28.
ΔE = 1×(-0.60) + 2×(-1.28) − 2×(-1.34) − 1×(0.00) = -0.48 ± 0.18 eV

LuF3 + EuF3: no products of lower energy found

---

Bond lengths by coordination number

| bond | neighbours | average length, median (Å) | average length, middle 80% (Å) | crystals | example |
| --- | --- | --- | --- | --- | --- |
| Tl(III)–I | 6 | 2.92 | 2.92–2.94 | 11 | Cs3TlI6 |

---

Lowest-energy products of mixtures of solids, 0 K

TlI + Al: no products of lower energy found
XeF6 + Hg2F2 -> 2 HgF2 + XeF4   -3.43 ± 0.08 eV
2 Eu2O3 + 3 Th -> 4 Eu + 3 ThO2   -3.82 ± 0.3 eV
23 TiF4 + 23 CsF -> 7 Cs3TiF7 + 2 CsTi8F33   -21.11 ± 0.3 eV
2 PF5 + 5 Sr -> 2 P + 5 SrF2   -30.22 ± 0.3 eV
3 ReSe2 + 4 Y -> 3 Re + 2 Y2Se3   -17.93 ± 0.5 eV